Relaxed crystal structure (computed, ±0.7 kcal/mol per atom)

Li7FeO4F2
Space group P1 (No. 1), 28 atoms in the conventional cell
Cell: a = 5.403 Å, b = 5.778 Å, c = 9.707 Å, α = 74.76 °, β = 88.11 °, γ = 62.57 °
Li ×1 at 0.9875 0.6906 0.2291
Li ×1 at 0.4978 0.6467 0.7524
Li ×1 at 0.4749 0.6666 0.3834
Li ×1 at 0.0325 0.3268 0.1180
Li ×1 at 0.9787 0.2950 0.4385
Li ×1 at 0.4579 0.3800 0.9576
Li ×1 at 0.0005 0.9890 0.6699
Li ×1 at 0.5366 0.6611 0.0608
Li ×1 at 0.0354 0.6694 0.5386
Li ×1 at 0.9879 0.6487 0.8775
Li ×1 at 0.5021 0.3819 0.6157
Li ×1 at 0.5627 0.2652 0.2680
Li ×1 at 0.9666 0.3759 0.7476
Li ×1 at 0.4675 0.0322 0.8259
Fe ×1 at 0.9359 0.0098 0.9761
Fe ×1 at 0.5039 0.0005 0.5438
O ×1 at 0.6950 0.2518 0.8033
O ×1 at 0.8344 0.7338 0.0414
O ×1 at 0.3249 0.7729 0.5528
O ×1 at 0.2659 0.7844 0.8906
O ×1 at 0.7561 0.2314 0.0996
O ×1 at 0.6744 0.2235 0.4646
O ×1 at 0.7833 0.7623 0.7018
O ×1 at 0.2114 0.2588 0.6186
F ×1 at 0.7998 0.7032 0.3890
F ×1 at 0.2077 0.2698 0.2907
F ×1 at 0.1899 0.2762 0.9321
F ×1 at 0.3289 0.6925 0.2125
Volume 129.1 Å³ per formula unit, formation energy −734 kcal/mol


Relaxed crystal structures (±0.03 eV per atom)

### LiFe2OF3
Space group Pm (No. 6), 28 atoms in the conventional cell
Cell: a = 5.035 Å, b = 6.127 Å, c = 10.561 Å, β = 92.57 °
Li ×1 at 0.0388 0.5000 0.8270; neighbours 1 O at 1.84 Å, 3 F at 1.98–2.05 Å
Li ×1 at 0.9596 0.0000 0.6592; neighbours 1 O at 1.80 Å, 2 F at 1.87 Å
Li ×1 at 0.0767 0.0000 0.3103; neighbours 3 F at 1.82–1.95 Å, 1 O at 1.92 Å
Li ×1 at 0.9453 0.5000 0.1694; neighbours 3 F at 1.81–1.92 Å, 1 O at 1.99 Å
Fe ×1 at 0.4632 0.0000 0.0145; neighbours 1 O at 1.94 Å, 5 F at 2.03–2.29 Å
Fe ×1 at 0.5185 0.5000 0.9871; neighbours 1 O at 1.94 Å, 5 F at 2.08–2.12 Å
Fe ×2 at 0.4923 0.7471 0.7428; neighbours 2 O at 1.94 Å, 4 F at 2.18–2.26 Å
Fe ×1 at 0.4863 0.0000 0.5060; neighbours 1 O at 1.91 Å, 5 F at 2.01–2.18 Å
Fe ×1 at 0.9718 0.5000 0.4866; neighbours 1 O at 1.97 Å, 5 F at 2.08–2.27 Å
Fe ×2 at 0.5229 0.7408 0.2638; neighbours 2 O at 1.97–1.99 Å, 4 F at 2.16–2.18 Å
O ×1 at 0.6731 0.5000 0.8222; neighbours 1 Li at 1.84 Å, 3 Fe at 1.94 Å
O ×1 at 0.3182 0.0000 0.6643; neighbours 1 Li at 1.80 Å, 3 Fe at 1.91–1.95 Å
O ×1 at 0.7487 0.5000 0.3285; neighbours 3 Fe at 1.97 Å, 1 Li at 1.99 Å
O ×1 at 0.3433 0.0000 0.1861; neighbours 1 Li at 1.92 Å, 3 Fe at 1.94–1.99 Å
F ×2 at 0.2506 0.7376 0.9098; neighbours 1 Li at 1.98 Å, 3 Fe at 2.12–2.20 Å
F ×1 at 0.6845 0.0000 0.8588; neighbours 3 Fe at 2.03–2.18 Å
F ×1 at 0.2066 0.5000 0.6540; neighbours 1 Li at 2.05 Å, 3 Fe at 2.08–2.26 Å
F ×2 at 0.7701 0.7638 0.5877; neighbours 1 Li at 1.87 Å, 3 Fe at 2.18–2.21 Å
F ×2 at 0.2378 0.7638 0.4101; neighbours 1 Li at 1.95 Å, 3 Fe at 2.14–2.27 Å
F ×1 at 0.7395 0.0000 0.3646; neighbours 1 Li at 1.82 Å, 3 Fe at 2.01–2.18 Å
F ×1 at 0.3000 0.5000 0.1507; neighbours 1 Li at 1.81 Å, 3 Fe at 2.09–2.18 Å
F ×2 at 0.7393 0.7301 0.0912; neighbours 1 Li at 1.92 Å, 3 Fe at 2.08–2.29 Å
Volume 81.4 Å³ per formula unit, formation energy −15.75 eV per formula unit

---

### LiFe2OF5
Space group Pc (No. 7), 36 atoms in the conventional cell
Cell: a = 5.511 Å, b = 4.541 Å, c = 15.171 Å, β = 98.87 °
Li ×2 at 0.0675 0.2467 0.5757; neighbours 6 F at 1.89–2.13 Å
Li ×2 at 0.7095 0.7490 0.9255; neighbours 6 F at 1.91–2.14 Å
Fe ×2 at 0.3234 0.7363 0.7523; neighbours 2 O at 1.88–2.02 Å, 4 F at 1.95–1.99 Å
Fe ×2 at 0.1903 0.2780 0.9117; neighbours 1 O at 1.87 Å, 5 F at 1.88–2.03 Å
Fe ×2 at 0.5674 0.7789 0.5884; neighbours 5 F at 1.86–2.04 Å, 1 O at 1.88 Å
Fe ×2 at 0.8203 0.2381 0.7467; neighbours 2 O at 1.88–2.02 Å, 4 F at 1.94–1.99 Å
O ×2 at 0.1205 0.4677 0.8010; neighbours 3 Fe at 1.87–2.02 Å
O ×2 at 0.5713 0.9749 0.6974; neighbours 3 Fe at 1.88–2.02 Å
F ×2 at 0.3940 0.9690 0.8621; neighbours 2 Fe at 1.96–2.01 Å, 1 Li at 2.10 Å
F ×2 at 0.9928 0.5222 0.9710; neighbours 1 Fe at 1.88 Å, 2 Li at 1.89 Å
F ×2 at 0.2706 0.9708 0.5233; neighbours 1 Li at 1.93 Å, 2 Fe at 1.98–2.03 Å
F ×2 at 0.3189 0.5232 0.6384; neighbours 2 Fe at 1.98–2.03 Å, 1 Li at 2.00 Å
F ×2 at 0.6173 0.5038 0.8045; neighbours 2 Fe at 1.94–1.99 Å, 1 Li at 2.14 Å
F ×2 at 0.9048 0.0300 0.8620; neighbours 2 Fe at 1.98 Å, 1 Li at 2.01 Å
F ×2 at 0.4878 0.4634 0.9745; neighbours 2 Fe at 1.96–2.04 Å, 1 Li at 2.00 Å
F ×2 at 0.7714 0.0141 0.5316; neighbours 1 Fe at 1.86 Å, 2 Li at 1.92–1.97 Å
F ×2 at 0.8062 0.4800 0.6386; neighbours 2 Fe at 1.96 Å, 1 Li at 2.13 Å
F ×2 at 0.0673 0.9990 0.6952; neighbours 2 Fe at 1.95–1.99 Å, 1 Li at 2.13 Å
Volume 93.8 Å³ per formula unit, formation energy −23.04 eV per formula unit